# Relaxed crystal structures (calculated, machine-learned potential, ±3 kJ/mol per atom)

### NaCd2Ge3O9
Space group P-1 (No. 2), 30 atoms in the conventional cell
Cell: a = 6.993 Å, b = 7.121 Å, c = 7.995 Å, α = 93.78 °, β = 102.55 °, γ = 90.32 °
Na ×2 at 0.2560 0.3512 0.5546
Cd ×2 at 0.5854 0.1418 0.8528
Cd ×2 at 0.0904 0.1317 0.8531
Ge ×2 at 0.5917 0.6535 0.7905
Ge ×2 at 0.0575 0.6464 0.7946
Ge ×2 at 0.2632 0.8599 0.5377
O ×2 at 0.6084 0.8390 0.9422
O ×2 at 0.1112 0.8295 0.9508
O ×2 at 0.4794 0.7274 0.5846
O ×2 at 0.0843 0.7071 0.5897
O ×2 at 0.7951 0.1054 0.6777
O ×2 at 0.2890 0.0622 0.6729
O ×2 at 0.4753 0.4397 0.8088
O ×2 at 0.1840 0.4403 0.8467
O ×2 at 0.8117 0.5733 0.7435
Volume 193.8 Å³ per formula unit, formation energy -2491 kJ/mol

### WReO6
Space group Fm-3m (No. 225), 32 atoms in the conventional cell
Cell: a = 7.522 Å
Re ×4 at 0.5000 0.5000 0.0000
W ×4 at 0.5000 0.5000 0.5000
O ×24 at 0.5000 0.5000 0.2479
Volume 106.4 Å³ per formula unit, formation energy -1424 kJ/mol
Same arrangement of atoms: LiTaF6, WTeO6, CaSnF6, LiVF6